## QRu2Sn, Q = V, Nb and Ta, space group Fm-3m (No. 225) (computed, ±0.05 eV per atom)

compound  a (Å)  volume per formula unit (Å³)  Q–Ru distance (Å)  formation energy (eV per formula unit)
VRu2Sn    6.178  59.0                          2.68               -1.13
NbRu2Sn   6.317  63.0                          2.74               -1.26
TaRu2Sn   6.313  62.9                          2.73               -1.41


## Polymorphs of SrRuO3 (±0.8 kcal/mol)

A) P4/mmm, 90.2 Å³ per formula unit, relative energy 83.2 kcal/mol
   Sr: 4 O at 2.57 Å
   Ru: 4 O at 1.81 Å
   O: 2 Ru at 1.81 Å
   O: 4 Sr at 2.57 Å

B) Pnma, 59.7 Å³ per formula unit, relative energy 0.0 kcal/mol
   Sr: 12 O at 2.48–3.17 Å
   Ru: 6 O at 1.98 Å
   O: 2 Ru at 1.98 Å, 4 Sr at 2.49–3.17 Å
   O: 2 Ru at 1.98 Å, 4 Sr at 2.48–3.08 Å

C) Pm-3m, 60.0 Å³ per formula unit, relative energy 3.0 kcal/mol
   Sr: 12 O at 2.77 Å
   Ru: 6 O at 1.96 Å
   O: 2 Ru at 1.96 Å, 4 Sr at 2.77 Å